Crystal structure (calculated, ±0.7 kcal/mol per atom)

### NdBi2TiNbO9
Space group P2_1 (No. 4), 28 atoms in the conventional cell
Cell: a = 5.387 Å, b = 5.400 Å, c = 12.709 Å, β = 101.84 °
Nd ×2 at 0.7532 0.5032 0.0002
Ti ×2 at 0.3321 0.5291 0.1722
Nb ×2 at 0.1729 0.5321 0.8275
Bi ×2 at 0.9783 0.4824 0.3974
Bi ×2 at 0.5720 0.4744 0.6022
O ×2 at 0.3225 0.5576 0.9993
O ×2 at 0.5329 0.8398 0.1708
O ×2 at 0.3675 0.8439 0.8289
O ×2 at 0.3340 0.5397 0.3125
O ×2 at 0.0264 0.5319 0.6828
O ×2 at 0.0314 0.7654 0.1256
O ×2 at 0.9069 0.7661 0.8741
O ×2 at 0.7398 0.7482 0.5009
O ×2 at 0.2406 0.7470 0.4994
Volume 180.9 Å³ per formula unit, formation energy -845 kcal/mol